# CdBi3 polymorphs (calculated, from a machine-learned potential, ±0.6 kcal/mol)

A) Pm-3m, 116.1 Å³ per formula unit, relative energy 1.2 kcal/mol
   Cd: 12 Bi at 3.45 Å
   Bi: 8 Bi at 3.45 Å, 4 Cd at 3.45 Å
B) I4/mmm, 115.5 Å³ per formula unit, relative energy 0.0 kcal/mol
   Cd: 8 Bi at 3.35 Å
   Bi: 4 Cd at 3.35 Å, 4 Bi at 3.35 Å
   Bi: 8 Bi at 3.35 Å

# CdBr2O4 polymorphs (±1.1 kcal/mol)

A) P1, 123.3 Å³ per formula unit, energy above the lowest 3.4 kcal/mol; a = 3.543 Å, b = 6.554 Å, c = 11.010 Å, α = 104.5 °, β = 92.8 °, γ = 93.0 °
   Cd: 5 O at 2.15–2.46 Å
   Br: 1 to 2 O at 1.73–1.86 Å
   O: 0 to 1 Br at 1.73–1.86 Å, 0 to 2 Cd at 2.15–2.46 Å, 0 to 1 O at 1.21 Å

B) P2_1/c, 109.9 Å³ per formula unit, energy above the lowest 0.0 kcal/mol; a = 3.576 Å, b = 9.372 Å, c = 7.321 Å, β = 116.4 °
   Cd: 6 O at 2.28–2.30 Å
   Br: 2 O at 1.71–1.75 Å
   O: 1 Br at 1.71–1.75 Å, 1 to 2 Cd at 2.28–2.30 Å

C) P-1, 120.4 Å³ per formula unit, energy above the lowest 37.5 kcal/mol; a = 4.177 Å, b = 6.875 Å, c = 9.035 Å, α = 98.0 °, β = 102.3 °, γ = 104.2 °
   Cd: 2 to 4 O at 2.14–2.38 Å
   Br: 2 O at 1.94–2.16 Å
   O: 1 O at 1.45 Å, 1 Br at 1.94–2.16 Å, 0 to 1 Cd at 2.14–2.38 Å

# CdC polymorphs (±1.3 kJ/mol)

1) P6_3/mmc, 32.6 Å³ per formula unit, relative energy 11.0 kJ/mol
   Cd: 5 C at 2.30–2.36 Å, 6 Cd at 3.30 Å
   C: 5 Cd at 2.30–2.36 Å

2) Fm-3m, 27.7 Å³ per formula unit, relative energy 0.0 kJ/mol
   Cd: 6 C at 2.40 Å, 12 Cd at 3.40 Å
   C: 6 Cd at 2.40 Å

3) F-43m, 34.3 Å³ per formula unit, relative energy 42.5 kJ/mol
   Cd: 4 C at 2.23 Å
   C: 4 Cd at 2.23 Å